Relaxed crystal structures (calculated, from a machine-learned potential, ±5 kJ/mol per atom)

SrAs3
Space group C2/m (No. 12), 16 atoms in the conventional cell
Cell: a = 9.564 Å, b = 7.642 Å, c = 5.828 Å, β = 112.88 °
Sr ×4 at 0.3365 0.0000 0.6672; neighbours 10 As at 3.11–3.59 Å, 4 Sr at 3.92–4.32 Å
As ×8 at 0.3622 0.7691 0.1963; neighbours 2 As at 2.45–2.47 Å, 4 Sr at 3.11–3.48 Å
As ×4 at 0.0051 0.0000 0.2147; neighbours 3 As at 2.45–2.47 Å, 2 Sr at 3.24–3.59 Å
Volume 98.1 Å³ per formula unit, formation energy -274 kJ/mol

Mo3As2O15
Space group Cc (No. 9), 80 atoms in the conventional cell
Cell: a = 12.825 Å, b = 7.244 Å, c = 12.847 Å, β = 117.97 °
Mo ×4 at 0.8136 0.0531 0.1430; neighbours 6 O at 1.68–2.19 Å
Mo ×4 at 0.1429 0.0324 0.3328; neighbours 6 O at 1.68–2.26 Å
Mo ×4 at 0.9821 0.5292 0.4680; neighbours 6 O at 1.66–2.43 Å
As ×4 at 0.6821 0.6269 0.0988; neighbours 4 O at 1.65–1.70 Å
As ×4 at 0.8281 0.1351 0.4090; neighbours 4 O at 1.65–1.69 Å
O ×4 at 0.9540 0.2593 0.4564; neighbours 1 As at 1.69 Å, 1 Mo at 1.98 Å
O ×4 at 0.5579 0.7547 0.0603; neighbours 1 As at 1.70 Å, 1 Mo at 1.93 Å
O ×4 at 0.9971 0.9652 0.2492; neighbours 2 Mo at 1.73–2.19 Å
O ×4 at 0.9822 0.5690 0.3404; neighbours 1 Mo at 1.66 Å
O ×4 at 0.0237 0.5963 0.1592; neighbours 1 Mo at 2.43 Å
O ×4 at 0.1605 0.4250 0.5582; neighbours 2 Mo at 1.75–2.16 Å
O ×4 at 0.3397 0.9244 0.9411; neighbours 2 Mo at 1.73–2.26 Å
O ×4 at 0.8612 0.2725 0.1708; neighbours 1 Mo at 1.68 Å
O ×4 at 0.1344 0.2637 0.3218; neighbours 1 Mo at 1.68 Å
O ×4 at 0.1535 0.0237 0.4894; neighbours 1 As at 1.68 Å, 1 Mo at 1.95 Å
O ×4 at 0.8531 0.0219 0.0147; neighbours 1 As at 1.68 Å, 1 Mo at 1.95 Å
O ×4 at 0.8141 0.0049 0.2942; neighbours 1 As at 1.69 Å, 1 Mo at 1.97 Å
O ×4 at 0.6943 0.4932 0.2110; neighbours 1 As at 1.68 Å, 1 Mo at 1.98 Å
O ×4 at 0.7085 0.2595 0.3750; neighbours 1 As at 1.65 Å, 1 Mo at 2.12 Å
O ×4 at 0.7994 0.7561 0.1315; neighbours 1 As at 1.65 Å, 1 Mo at 2.16 Å
Volume 263.5 Å³ per formula unit, formation energy -2927 kJ/mol

MoWSe2S2
Space group P3m1 (No. 156), 6 atoms in the conventional cell
Cell: a = 3.208 Å, c = 20.605 Å
Mo ×1 at 0.0000 0.0000 0.1473; neighbours 6 Se at 2.51 Å
W ×1 at 0.3333 0.6667 0.4545; neighbours 6 S at 2.41 Å
Se ×1 at 0.3333 0.6667 0.0655; neighbours 3 Mo at 2.51 Å
Se ×1 at 0.3333 0.6667 0.2293; neighbours 3 Mo at 2.51 Å
S ×1 at 0.0000 0.0000 0.5297; neighbours 3 W at 2.41 Å
S ×1 at 0.0000 0.0000 0.3792; neighbours 3 W at 2.42 Å
Volume 183.6 Å³ per formula unit, formation energy -451 kJ/mol

---

NiTiP2O9
Space group P2_1/c (No. 14), 52 atoms in the conventional cell
Cell: a = 6.225 Å, b = 13.698 Å, c = 9.508 Å, β = 128.06 °
Ti ×4; neighbours 6 O at 1.76–2.46 Å
Ni ×2; neighbours 6 O at 1.85–2.13 Å
Ni ×2; neighbours 6 O at 1.86–2.09 Å
P ×4; neighbours 4 O at 1.51–1.57 Å
P ×4; neighbours 4 O at 1.51–1.60 Å
O ×4; neighbours 1 P at 1.52 Å, 1 Ni at 1.85 Å
O ×4; neighbours 1 P at 1.52 Å, 1 Ni at 1.86 Å
O ×4; neighbours 1 P at 1.57 Å, 2 Ni at 1.90–2.09 Å
O ×4; neighbours 1 Ti at 1.76 Å, 2 Ni at 1.89–2.13 Å
O ×4; neighbours 1 P at 1.51 Å, 1 Ti at 2.00 Å
O ×4; neighbours 1 P at 1.52 Å, 1 Ti at 1.90 Å
O ×4; neighbours 1 P at 1.52 Å, 1 Ti at 1.90 Å
O ×4; neighbours 1 P at 1.60 Å, 1 Ti at 2.46 Å
O ×4; neighbours 1 P at 1.51 Å, 1 Ti at 1.92 Å
Volume 159.6 Å³ per formula unit, formation energy -2665 kJ/mol

CeCuAgIn
Space group F-43m (No. 216), 16 atoms in the conventional cell
Cell: a = 6.922 Å
Ce ×4; neighbours 4 Cu at 3.00 Å, 4 Ag at 3.00 Å, 6 In at 3.46 Å, 12 Ce at 4.89 Å
In ×4; neighbours 4 Ag at 3.00 Å, 4 Cu at 3.00 Å, 6 Ce at 3.46 Å
Cu ×4; neighbours 4 In at 3.00 Å, 4 Ce at 3.00 Å, 6 Ag at 3.46 Å
Ag ×4; neighbours 4 In at 3.00 Å, 4 Ce at 3.00 Å, 6 Cu at 3.46 Å
Volume 82.9 Å³ per formula unit, formation energy -141 kJ/mol

Na2CdSnS4
Space group C2 (No. 5), 16 atoms in the conventional cell
Cell: a = 9.044 Å, b = 10.134 Å, c = 6.405 Å, β = 134.86 °
Na ×2; neighbours 4 S at 2.70 Å
Na ×2; neighbours 4 S at 2.80 Å
Cd ×2; neighbours 4 S at 2.52 Å
Sn ×2; neighbours 4 S at 2.38 Å
S ×4; neighbours 1 Sn at 2.38 Å, 1 Cd at 2.52 Å, 2 Na at 2.71–2.81 Å
S ×4; neighbours 1 Sn at 2.38 Å, 1 Cd at 2.52 Å, 2 Na at 2.70–2.80 Å
Volume 208.1 Å³ per formula unit, formation energy -737 kJ/mol

Sn3P
Space group Pm-3m (No. 221), 4 atoms in the conventional cell
Cell: a = 4.565 Å
Sn ×3; neighbours 8 Sn at 3.23 Å
P ×1
Volume 95.2 Å³ per formula unit, formation energy 113 kJ/mol